Isostructural MgXHg2, X = La, Pr, Pm, Gd, Tb, Dy, Er and Yb, Fm-3m (No. 225) (calculated, from a machine-learned potential, ±0.05 eV per atom)

| compound | a (Å) | volume per formula unit (Å³) | X–Hg distance (Å) | formation energy from the elements (eV per formula unit) |
| --- | --- | --- | --- | --- |
| MgLaHg2 | 7.319 | 98.0 | 3.17 | −2.36 |
| MgPrHg2 | 7.216 | 93.9 | 3.12 | −2.38 |
| MgPmHg2 | 7.159 | 91.7 | 3.10 | −2.37 |
| MgGdHg2 | 7.106 | 89.7 | 3.08 | −2.31 |
| MgTbHg2 | 7.076 | 88.6 | 3.06 | −2.31 |
| MgDyHg2 | 7.058 | 87.9 | 3.06 | −2.33 |
| MgErHg2 | 7.024 | 86.6 | 3.04 | −2.28 |
| MgYbHg2 | 7.102 | 89.5 | 3.08 | −2.05 |

* * *

Isostructural MgLHg2, L = Sc, Y and La, Fm-3m (No. 225) (±5 kJ/mol per atom)

| compound | a (Å) | L–Hg distance (Å) | energy of formation (kJ/mol) |
| --- | --- | --- | --- |
| MgScHg2 | 6.840 | 2.96 | -194 |
| MgYHg2 | 7.056 | 3.06 | -229 |
| MgLaHg2 | 7.319 | 3.17 | -227 |

* * *

Isostructural MgPd2Z, Z = Ge, Sn and Pb, Fm-3m (No. 225)

compound	a (Å)	volume per formula unit (Å³)	Z–Pd distance (Å)	formation energy from the elements (kJ/mol)
MgPd2Ge	6.182	59.1	2.68	-239
MgPd2Sn	6.379	64.9	2.76	-290
MgPd2Pb	6.481	68.1	2.81	-206

* * *

Isostructural MnPd2J, J = Al, Ga and In, Fm-3m (No. 225)

| compound | a (Å) | volume per formula unit (Å³) | J–Pd distance (Å) | formation energy (kJ/mol) |
| --- | --- | --- | --- | --- |
| MnPd2Al | 6.130 | 57.6 | 2.65 | -280 |
| MnPd2Ga | 6.137 | 57.8 | 2.66 | -245 |
| MnPd2In | 6.326 | 63.3 | 2.74 | -235 |

* * *

Isostructural NdAu2J, J = Ga, In and Tl, Fm-3m (No. 225) (±0.05 eV per atom)

compound,a (Å),volume per formula unit (Å³),J–Au distance (Å),formation energy from the elements (eV per formula unit)
NdAu2Ga,6.871,81.1,2.98,-2.39
NdAu2In,6.986,85.2,3.03,-2.83
NdAu2Tl,7.048,87.5,3.05,-2.30

* * *

Isostructural LiPm2L, L = Si, Ge and Pb, Fm-3m (No. 225) (±1.2 kcal/mol per atom)

compound  a (Å)  L–Pm distance (Å)  formation energy (kcal/mol)
LiPm2Si   7.135  3.09               -36
LiPm2Ge   7.191  3.11               -44
LiPm2Pb   7.544  3.27               -38